Crystal structures (computed, ±0.05 eV per atom)

Na6La4Ga4Si3S9O48
Space group P1 (No. 1), 222 atoms in the conventional cell
Cell: a = 8.816 Å, b = 14.908 Å, c = 22.608 Å, α = 90.87 °, β = 90.91 °, γ = 90.01 °
Na: neighbours 5 to 9 O at 2.14–3.04 Å
La: neighbours 7 to 9 O at 2.11–3.39 Å
Ga: neighbours 4 to 6 O at 1.75–2.33 Å
Si: neighbours 4 O at 1.60–1.67 Å
S: neighbours 4 O at 1.43–1.54 Å
O: neighbours 0 to 1 Si at 1.60–1.67 Å, 0 to 1 Ga at 1.75–2.33 Å, 0 to 2 La at 2.11–3.39 Å, 0 to 3 Na at 2.14–3.04 Å, 0 to 1 S at 1.43–1.54 Å
Volume 990.2 Å³ per formula unit, formation energy -170.30 eV per formula unit

Na6La2Ga2Si3S3O24
Space group P1 (No. 1), 120 atoms in the conventional cell
Cell: a = 8.753 Å, b = 9.137 Å, c = 22.256 Å, α = 88.82 °, β = 86.30 °, γ = 62.06 °
Na: neighbours 6 to 9 O at 2.19–3.03 Å
La: neighbours 7 to 9 O at 2.23–3.36 Å
Ga: neighbours 4 to 6 O at 1.79–2.25 Å
Si: neighbours 4 O at 1.59–1.70 Å
S: neighbours 4 O at 1.43–1.52 Å
O: neighbours 0 to 1 Si at 1.59–1.70 Å, 0 to 1 Ga at 1.79–2.25 Å, 0 to 3 Na at 2.19–3.03 Å, 0 to 1 S at 1.43–1.52 Å, 0 to 2 La at 2.23–3.36 Å
Volume 523.0 Å³ per formula unit, formation energy -99.47 eV per formula unit

NaLaGa4S8
Space group Fddd (No. 70), 224 atoms in the conventional cell, origin choice 2
Cell: a = 12.135 Å, b = 20.208 Å, c = 20.218 Å
Na ×16 at 0.3750 0.6218 0.8750
La ×8 at 0.3750 0.3750 0.8750
La ×8 at 0.3750 0.8750 0.8750
Ga ×32 at 0.8753 0.2477 0.7391
Ga ×32 at 0.1646 0.2496 0.9451
S ×32 at 0.5014 0.4984 0.8433
S ×32 at 0.7650 0.2482 0.8316
S ×32 at 0.9958 0.4154 0.9981
S ×32 at 0.7487 0.0851 0.7482
Volume 309.9 Å³ per formula unit, formation energy -17.97 eV per formula unit

La3Ga5NbO14
Space group C2 (No. 5), 46 atoms in the conventional cell
Cell: a = 14.303 Å, b = 8.170 Å, c = 5.170 Å, β = 90.92 °
La ×4 at 0.2132 0.7863 0.9887
La ×2 at 0.0000 0.4208 0.0000
Nb ×2 at 0.5000 0.5074 0.0000
Ga ×4 at 0.1641 0.4979 0.4672
Ga ×4 at 0.3768 0.6128 0.4965
Ga ×2 at 0.0000 0.7554 0.5000
O ×4 at 0.0426 0.1846 0.7527
O ×4 at 0.0764 0.8608 0.7346
O ×4 at 0.3873 0.4704 0.7766
O ×4 at 0.1664 0.5011 0.8164
O ×4 at 0.3463 0.7979 0.6957
O ×4 at 0.2322 0.0805 0.6956
O ×4 at 0.4289 0.1159 0.7007
Volume 302.0 Å³ per formula unit, formation energy -65.73 eV per formula unit

La6Ga11NbO28
Space group C2 (No. 5), 92 atoms in the conventional cell
Cell: a = 17.507 Å, b = 8.209 Å, c = 10.209 Å, β = 125.66 °
La ×4 at 0.2897 0.2884 0.2903
La ×4 at 0.7866 0.7879 0.7861
La ×2 at 0.0000 0.4313 0.0000
La ×2 at 0.0000 0.4174 0.5000
Nb ×2 at 0.0000 0.0017 0.0000
Ga ×4 at 0.1182 0.1223 0.8619
Ga ×4 at 0.1214 0.1169 0.3779
Ga ×4 at 0.9963 0.7614 0.2553
Ga ×4 at 0.8311 0.5018 0.0980
Ga ×4 at 0.8357 0.4982 0.6020
Ga ×2 at 0.0000 0.9987 0.5000
O ×4 at 0.7751 0.0810 0.9280
O ×4 at 0.2694 0.5795 0.4193
O ×4 at 0.6550 0.8039 0.8050
O ×4 at 0.1532 0.2987 0.3064
O ×4 at 0.0768 0.6174 0.7239
O ×4 at 0.0703 0.6186 0.2265
O ×4 at 0.8345 0.5030 0.9249
O ×4 at 0.3319 0.9971 0.4219
O ×4 at 0.8925 0.9606 0.2693
O ×4 at 0.8896 0.9725 0.7738
O ×4 at 0.0412 0.1811 0.9257
O ×4 at 0.0350 0.1796 0.4122
O ×4 at 0.0688 0.8484 0.9532
O ×4 at 0.0734 0.8572 0.4511
Volume 596.1 Å³ per formula unit, formation energy -131.51 eV per formula unit

La2NdGa3O9
Space group P1 (No. 1), 60 atoms in the conventional cell
Cell: a = 5.478 Å, b = 9.466 Å, c = 13.387 Å, α = 90.00 °, β = 90.05 °, γ = 90.04 °
La ×1 at 0.0282 0.8351 0.0853
La ×1 at 0.0268 0.1676 0.4178
La ×1 at 0.4730 0.3347 0.0860
La ×1 at 0.4726 0.6688 0.4184
La ×1 at 0.4711 0.0030 0.7521
La ×1 at 0.9706 0.4974 0.2478
La ×1 at 0.9703 0.8306 0.5812
La ×1 at 0.9697 0.1645 0.9134
Nd ×1 at 0.5397 0.6640 0.9138
Nd ×1 at 0.5353 0.9970 0.2475
Nd ×1 at 0.5349 0.3319 0.5816
Nd ×1 at 0.0389 0.5031 0.7529
Ga ×1 at 0.5012 0.6650 0.6672
Ga ×1 at 0.4995 0.9986 1.0000
Ga ×1 at 0.4992 0.3319 0.3343
Ga ×1 at 0.9999 0.1695 0.6665
Ga ×1 at 0.0029 0.5008 0.9988
Ga ×1 at 0.0010 0.8337 0.3332
Ga ×1 at 0.5013 0.3351 0.8322
Ga ×1 at 0.4994 0.6669 0.1656
Ga ×1 at 0.4992 0.0015 0.4997
Ga ×1 at 0.0003 0.4993 0.5019
Ga ×1 at 0.0024 0.8317 0.8335
Ga ×1 at 0.0011 0.1657 0.1667
O ×1 at 0.9790 0.3605 0.6102
O ×1 at 0.9826 0.6898 0.9398
O ×1 at 0.9803 0.0218 0.2721
O ×1 at 0.4822 0.4739 0.7236
O ×1 at 0.4918 0.8071 0.0572
O ×1 at 0.4906 0.1401 0.3902
O ×1 at 0.0111 0.9771 0.7272
O ×1 at 0.0116 0.3104 0.0597
O ×1 at 0.0119 0.6435 0.3941
O ×1 at 0.5081 0.8565 0.6067
O ×1 at 0.5084 0.1900 0.9390
O ×1 at 0.5072 0.5217 0.2725
O ×1 at 0.7778 0.3816 0.4211
O ×1 at 0.7854 0.7100 0.7526
O ×1 at 0.7778 0.0489 0.0863
O ×1 at 0.2821 0.1238 0.5804
O ×1 at 0.2868 0.4572 0.9132
O ×1 at 0.2838 0.7888 0.2471
O ×1 at 0.2151 0.2386 0.7729
O ×1 at 0.2175 0.5694 0.1061
O ×1 at 0.2183 0.9033 0.4393
O ×1 at 0.7181 0.9290 0.8939
O ×1 at 0.7203 0.2637 0.2285
O ×1 at 0.7155 0.5976 0.5603
O ×1 at 0.2173 0.9517 0.9152
O ×1 at 0.2181 0.2840 0.2484
O ×1 at 0.2153 0.6183 0.5834
O ×1 at 0.7156 0.2150 0.7515
O ×1 at 0.7188 0.5486 0.0841
O ×1 at 0.7196 0.8833 0.4189
O ×1 at 0.7775 0.1013 0.5613
O ×1 at 0.7856 0.4337 0.8907
O ×1 at 0.7778 0.7648 0.2283
O ×1 at 0.2822 0.3993 0.4425
O ×1 at 0.2864 0.7320 0.7758
O ×1 at 0.2842 0.0663 0.1085
Volume 173.5 Å³ per formula unit, formation energy -46.26 eV per formula unit

La3Ni4Ga2
Space group C2/m (No. 12), 18 atoms in the conventional cell
Cell: a = 10.262 Å, b = 4.214 Å, c = 8.261 Å, β = 98.65 °
La ×4 at 0.1243 0.5000 0.8806
La ×2 at 0.5000 0.5000 0.5000
Ga ×4 at 0.1770 0.5000 0.2881
Ni ×4 at 0.2600 0.0000 0.4136
Ni ×4 at 0.4153 0.5000 0.8599
Volume 176.6 Å³ per formula unit, formation energy -4.51 eV per formula unit

LaNi3Ga2
Space group P-62m (No. 189), 18 atoms in the conventional cell
Cell: a = 8.941 Å, c = 4.120 Å
La ×2 at 0.6667 0.3333 0.0000
La ×1 at 0.0000 0.0000 0.5000
Ga ×3 at 0.4700 0.4700 0.5000
Ga ×3 at 0.7241 0.7241 0.0000
Ni ×6 at 0.8329 0.2072 0.5000
Ni ×3 at 0.2881 0.2881 0.0000
Volume 95.1 Å³ per formula unit, formation energy -3.31 eV per formula unit


Crystal structures (±5 kJ/mol per atom)

LaNiGa2
Space group Cmmm (No. 65), 16 atoms in the conventional cell
Cell: a = 4.241 Å, b = 17.531 Å, c = 4.218 Å
La ×4 at 0.5000 0.3584 0.0000; neighbours 10 Ga at 3.22–3.36 Å, 4 Ni at 3.23 Å, 7 La at 4.22–4.96 Å
Ga ×2 at 0.0000 0.5000 0.0000; neighbours 4 Ni at 2.45 Å, 4 Ga at 2.99 Å, 4 La at 3.26 Å
Ga ×2 at 0.0000 0.0000 0.5000; neighbours 4 Ni at 2.46 Å, 4 Ga at 2.99 Å, 4 La at 3.26 Å
Ga ×4 at 0.5000 0.2090 0.5000; neighbours 1 Ni at 2.41 Å, 2 Ga at 2.56 Å, 6 La at 3.22–3.36 Å
Ni ×4 at 0.5000 0.0717 0.5000; neighbours 5 Ga at 2.41–2.46 Å, 1 Ni at 2.51 Å, 4 La at 3.23 Å
Volume 78.4 Å³ per formula unit, formation energy -267 kJ/mol

NiLa2GaO6
Space group P-1 (No. 2), 10 atoms in the conventional cell
Cell: a = 5.362 Å, b = 5.425 Å, c = 5.460 Å, α = 118.95 °, β = 90.02 °, γ = 119.40 °
La ×2 at 0.2532 0.5063 0.7591; neighbours 12 O at 2.39–3.07 Å
Ga ×1 at 0.5000 0.0000 0.5000; neighbours 6 O at 1.91–1.99 Å
Ni ×1 at 0.0000 0.0000 0.0000; neighbours 6 O at 1.89–2.09 Å
O ×2 at 0.2612 0.5205 0.3288; neighbours 1 Ga at 1.91 Å, 1 Ni at 2.09 Å, 4 La at 2.39–3.07 Å
O ×2 at 0.7977 0.0794 0.7938; neighbours 1 Ni at 1.89 Å, 1 Ga at 1.99 Å, 4 La at 2.50–3.02 Å
O ×2 at 0.7124 0.9224 0.2003; neighbours 1 Ni at 1.89 Å, 1 Ga at 1.99 Å, 4 La at 2.50–3.06 Å
Volume 115.0 Å³ per formula unit, formation energy -2660 kJ/mol

La4Ga2O9
Space group P2_1/c (No. 14), 60 atoms in the conventional cell
Cell: a = 7.951 Å, b = 11.168 Å, c = 11.588 Å, β = 109.44 °
La ×4 at 0.5254 0.9152 0.8082; neighbours 6 O at 2.35–2.50 Å
La ×4 at 0.6645 0.1236 0.5855; neighbours 7 O at 2.42–2.77 Å
La ×4 at 0.8339 0.6237 0.9267; neighbours 8 O at 2.38–2.91 Å
La ×4 at 0.9779 0.4007 0.7140; neighbours 7 O at 2.36–2.62 Å
Ga ×4 at 0.7212 0.6919 0.6292; neighbours 4 O at 1.81–1.86 Å
Ga ×4 at 0.8465 0.1890 0.8817; neighbours 4 O at 1.82–1.86 Å
O ×4 at 0.5767 0.7674 0.9771; neighbours 1 Ga at 1.81 Å, 3 La at 2.42–2.81 Å
O ×4 at 0.5755 0.4980 0.8950; neighbours 4 La at 2.41–2.48 Å
O ×4 at 0.7161 0.2811 0.7507; neighbours 1 Ga at 1.84 Å, 3 La at 2.35–2.62 Å
O ×4 at 0.7334 0.7805 0.7665; neighbours 1 Ga at 1.85 Å, 3 La at 2.40–2.60 Å
O ×4 at 0.7958 0.0363 0.8225; neighbours 1 Ga at 1.83 Å, 3 La at 2.49–2.77 Å
O ×4 at 0.7229 0.5361 0.6763; neighbours 1 Ga at 1.82 Å, 3 La at 2.45–2.91 Å
O ×4 at 0.8631 0.2715 0.5374; neighbours 1 Ga at 1.82 Å, 3 La at 2.42–2.83 Å
O ×4 at 0.9337 0.7482 0.6163; neighbours 2 Ga at 1.86 Å, 2 La at 2.52 Å
O ×4 at 0.0707 0.5097 0.8990; neighbours 4 La at 2.36–2.42 Å
Volume 242.6 Å³ per formula unit, formation energy -4783 kJ/mol

LaPr3Ga4O12
Space group Pm (No. 6), 20 atoms in the conventional cell
Cell: a = 5.445 Å, b = 7.707 Å, c = 5.479 Å, β = 90.06 °
La ×1 at 0.4927 0.5000 0.4681; neighbours 12 O at 2.40–3.26 Å
Pr ×1 at 0.0082 0.5000 0.9628; neighbours 12 O at 2.36–3.28 Å
Pr ×1 at 0.5077 0.0000 0.5383; neighbours 12 O at 2.36–3.29 Å
Pr ×1 at 0.9932 0.0000 0.0359; neighbours 12 O at 2.36–3.23 Å
Ga ×2 at 0.0002 0.2488 0.4997; neighbours 6 O at 1.97–1.98 Å
Ga ×2 at 0.4998 0.7510 0.0009; neighbours 6 O at 1.96 Å
O ×1 at 0.5766 0.5000 0.0090; neighbours 2 Ga at 1.98 Å, 2 Pr at 2.36–3.10 Å, 2 La at 2.56–3.00 Å
O ×1 at 0.9308 0.5000 0.5179; neighbours 2 Ga at 1.97 Å, 2 La at 2.40–3.07 Å, 2 Pr at 2.47–3.07 Å
O ×1 at 0.4237 0.0000 0.9858; neighbours 2 Ga at 1.96 Å, 4 Pr at 2.36–3.11 Å
O ×1 at 0.0773 0.0000 0.4811; neighbours 2 Ga at 1.97 Å, 4 Pr at 2.36–3.12 Å
O ×2 at 0.2120 0.2906 0.2117; neighbours 2 Ga at 1.97 Å, 3 Pr at 2.39–3.29 Å, 1 La at 2.63 Å
O ×2 at 0.2841 0.7139 0.7156; neighbours 2 Ga at 1.97 Å, 1 La at 2.42 Å, 3 Pr at 2.61–3.23 Å
O ×2 at 0.7853 0.7916 0.7859; neighbours 2 Ga at 1.98 Å, 3 Pr at 2.39–2.73 Å, 1 La at 3.26 Å
O ×2 at 0.7134 0.2085 0.2869; neighbours 2 Ga at 1.97 Å, 3 Pr at 2.40–3.28 Å, 1 La at 2.73 Å
Volume 229.9 Å³ per formula unit, formation energy -5933 kJ/mol

LaGaS2O
Space group Pbcm (No. 57), 20 atoms in the conventional cell
Cell: a = 5.756 Å, b = 11.421 Å, c = 5.518 Å
La ×4 at 0.8499 0.6072 0.2500; neighbours 2 O at 2.50 Å, 8 S at 3.01–3.27 Å
Ga ×4 at 0.4798 0.8356 0.2500; neighbours 2 O at 1.88 Å, 2 S at 2.21–2.25 Å
S ×4 at 0.9041 0.3449 0.2500; neighbours 1 Ga at 2.21 Å, 4 La at 3.01–3.15 Å
S ×4 at 0.6567 0.0115 0.2500; neighbours 1 Ga at 2.25 Å, 4 La at 3.04–3.27 Å
O ×4 at 0.3760 0.2500 0.5000; neighbours 2 Ga at 1.88 Å, 2 La at 2.50 Å
Volume 90.7 Å³ per formula unit, formation energy -1071 kJ/mol

LaGaS3O12
Space group P1 (No. 1), 102 atoms in the conventional cell
Cell: a = 8.146 Å, b = 8.149 Å, c = 23.899 Å, α = 89.78 °, β = 89.77 °, γ = 60.36 °
La: neighbours 7 to 9 O at 2.36–3.41 Å
Ga: neighbours 6 O at 1.91–2.06 Å
S: neighbours 4 O at 1.44–1.51 Å
O: neighbours 1 S at 1.44–1.51 Å, 0 to 1 Ga at 1.91–2.06 Å, 0 to 2 La at 2.36–3.41 Å
Volume 229.8 Å³ per formula unit, formation energy -3378 kJ/mol

La3GaS5O
Space group Pnma (No. 62), 40 atoms in the conventional cell
Cell: a = 10.750 Å, b = 4.016 Å, c = 19.880 Å
La ×4 at 0.5990 0.2500 0.3362; neighbours 1 O at 2.43 Å, 8 S at 2.94–3.29 Å
La ×4 at 0.5206 0.7500 0.8964; neighbours 8 S at 2.92–3.16 Å
La ×4 at 0.1479 0.7500 0.9898; neighbours 3 O at 2.40–2.47 Å, 6 S at 2.87–3.61 Å
Ga ×4 at 0.7931 0.7500 0.2102; neighbours 4 S at 2.21–2.33 Å
S ×4 at 0.3713 0.2500 0.9657; neighbours 5 La at 2.92–3.17 Å
S ×4 at 0.0855 0.2500 0.8799; neighbours 1 Ga at 2.22 Å, 5 La at 2.95–3.61 Å
S ×4 at 0.1482 0.7500 0.7390; neighbours 2 Ga at 2.33 Å, 3 La at 3.02–3.29 Å
S ×4 at 0.2216 0.2500 0.6157; neighbours 5 La at 2.87–2.96 Å
S ×4 at 0.5873 0.7500 0.2118; neighbours 1 Ga at 2.21 Å, 4 La at 3.16–3.19 Å
O ×4 at 0.9255 0.7500 0.9576; neighbours 4 La at 2.40–2.47 Å
Volume 214.6 Å³ per formula unit, formation energy -2286 kJ/mol

ZnLa2Ga2S6O
Space group P-42_1m (No. 113), 24 atoms in the conventional cell
Cell: a = 9.309 Å, c = 6.065 Å
La ×4 at 0.3439 0.1561 0.4933; neighbours 1 O at 2.58 Å, 7 S at 2.98–3.08 Å
Zn ×2 at 0.5000 0.5000 0.0000; neighbours 4 S at 2.30 Å
Ga ×4 at 0.1277 0.3723 0.9112; neighbours 1 O at 1.90 Å, 3 S at 2.22–2.25 Å
S ×8 at 0.4358 0.6679 0.2605; neighbours 1 Ga at 2.25 Å, 1 Zn at 2.30 Å, 2 La at 2.98–3.00 Å
S ×4 at 0.8679 0.6321 0.2776; neighbours 1 Ga at 2.22 Å, 3 La at 3.03–3.08 Å
O ×2 at 0.0000 0.5000 0.7648; neighbours 2 Ga at 1.90 Å, 2 La at 2.58 Å
Volume 262.8 Å³ per formula unit, formation energy -2098 kJ/mol
Same arrangement of atoms: Sr2ZnGe2S6O